## HoX (Pnma), X = Ni, Pd and Pt (calculated, ±0.05 eV/atom)

compound,a (Å),b (Å),c (Å),shortest distance from X (Å),energy of formation (eV/atom)
HoNi,6.891,4.183,5.375,2.56,-0.439
HoPd,6.878,4.504,5.504,2.87,-0.945
HoPt,6.911,4.447,5.517,2.86,-1.245

---

## JHo3 (I4/mmm), J = Sm, Eu, Gd, Tb, Dy, Er and Yb (±5 kJ/mol per atom)

compound  a (Å)  c (Å)   volume per formula unit (Å³)  J–Ho distance (Å)  energy of formation (kJ/mol)
SmHo3     4.967  9.912   122.3                         3.51               10
EuHo3     5.056  10.099  129.1                         3.57               54
GdHo3     4.965  9.945   122.6                         3.51               17
TbHo3     4.947  9.900   121.2                         3.50               11
DyHo3     4.937  9.875   120.4                         3.49               10
ErHo3     4.930  9.857   119.8                         3.49               11
YbHo3     4.973  9.973   123.3                         3.52               30

---

## Crystal structures (±1.2 kcal/mol per atom)

Ho5Si2Sb2
Space group Cmce (No. 64), 36 atoms in the conventional cell
Cell: a = 14.903 Å, b = 7.748 Å, c = 7.759 Å
Ho ×16 at 0.6269 0.3347 0.3352; neighbours 3 Si at 2.91–3.00 Å, 3 Sb at 3.09–3.12 Å, 10 Ho at 3.45–4.66 Å
Ho ×4 at 0.5000 0.5000 0.0000; neighbours 4 Si at 3.02 Å, 2 Sb at 3.06 Å, 8 Ho at 3.45 Å
Si ×8 at 0.0000 0.6341 0.1334; neighbours 8 Ho at 2.91–3.03 Å
Sb ×8 at 0.7051 0.5000 0.0000; neighbours 7 Ho at 3.06–3.12 Å
Volume 224.0 Å³ per formula unit, formation energy -220 kcal/mol

HoZrSb
Space group I4/mmm (No. 139), 12 atoms in the conventional cell
Cell: a = 4.246 Å, c = 16.302 Å
Ho ×4 at 0.0000 0.0000 0.6754; neighbours 5 Sb at 3.08–3.11 Å, 4 Zr at 3.56 Å, 8 Ho at 3.86–4.25 Å
Zr ×4 at 0.0000 0.5000 0.0000; neighbours 8 Zr at 3.00–4.25 Å, 4 Sb at 3.04 Å, 4 Ho at 3.56 Å
Sb ×4 at 0.5000 0.5000 0.6336; neighbours 4 Zr at 3.04 Å, 5 Ho at 3.08–3.11 Å
Volume 73.5 Å³ per formula unit, formation energy -66 kcal/mol
Same arrangement of atoms: GdZrSb, GdScSi, GdScGe, ErZrSb

HoScSi
Space group Amm2 (No. 38), 36 atoms in the conventional cell
Cell: a = 6.117 Å, b = 14.347 Å, c = 9.018 Å
Ho ×4 at 0.5000 0.3602 0.6629; neighbours 5 Si at 2.81–3.22 Å, 6 Sc at 3.03–3.63 Å, 6 Ho at 3.73–4.71 Å
Ho ×2 at 0.5000 0.5000 0.1906; neighbours 6 Sc at 2.78–3.22 Å, 5 Si at 2.79–3.19 Å, 6 Ho at 3.93–4.71 Å
Ho ×4 at 0.0000 0.1279 0.8740; neighbours 5 Si at 2.79–3.17 Å, 6 Sc at 3.15–3.73 Å, 6 Ho at 3.67–4.02 Å
Ho ×2 at 0.0000 0.5000 0.7451; neighbours 7 Si at 2.95–3.29 Å, 4 Sc at 3.54 Å, 6 Ho at 3.73–3.82 Å
Sc ×8 at 0.2481 0.3439 0.9984; neighbours 4 Si at 2.83–3.13 Å, 4 Sc at 3.04–3.38 Å, 6 Ho at 3.22–3.73 Å
Sc ×4 at 0.5000 0.1729 0.8307; neighbours 5 Ho at 2.78–3.15 Å, 2 Si at 3.05 Å, 4 Sc at 3.27–3.38 Å
Si ×4 at 0.3068 0.5000 0.4779; neighbours 1 Si at 2.36 Å, 6 Ho at 2.79–3.05 Å, 2 Sc at 3.05 Å
Si ×2 at 0.5000 0.5000 0.8807; neighbours 5 Ho at 2.79–3.29 Å, 4 Sc at 2.92 Å
Si ×4 at 0.0000 0.2960 0.7043; neighbours 5 Ho at 2.86–3.22 Å, 4 Sc at 3.13 Å
Si ×2 at 0.0000 0.5000 0.0909; neighbours 4 Sc at 2.83 Å, 5 Ho at 3.12–3.19 Å
Volume 65.9 Å³ per formula unit, formation energy -34 kcal/mol

HoScZn2
Space group Fm-3m (No. 225), 16 atoms in the conventional cell
Cell: a = 6.871 Å
Ho ×4 at 0.5000 0.0000 0.0000; neighbours 8 Zn at 2.98 Å, 6 Sc at 3.44 Å
Sc ×4 at 0.0000 0.0000 0.0000; neighbours 8 Zn at 2.98 Å, 6 Ho at 3.44 Å
Zn ×8 at 0.2500 0.7500 0.7500; neighbours 4 Sc at 2.98 Å, 4 Ho at 2.98 Å
Volume 81.1 Å³ per formula unit, formation energy -33 kcal/mol
Same arrangement of atoms: MgSmHg2, NaMg2In, ZrNi2Sn, KBaHg2

---

## Crystal structures (±5 kJ/mol per atom)

### Mg2HoLu
Space group Fm-3m (No. 225), 16 atoms in the conventional cell
Cell: a = 7.462 Å
Ho ×4; neighbours 8 Mg at 3.23 Å, 6 Lu at 3.73 Å
Lu ×4; neighbours 8 Mg at 3.23 Å, 6 Ho at 3.73 Å
Mg ×8; neighbours 4 Lu at 3.23 Å, 4 Ho at 3.23 Å
Volume 103.9 Å³ per formula unit, formation energy −33 kJ/mol

### HoLuRh2
Space group Fm-3m (No. 225), 16 atoms in the conventional cell
Cell: a = 6.693 Å
Ho ×4; neighbours 8 Rh at 2.90 Å, 6 Lu at 3.35 Å, 12 Ho at 4.73 Å
Lu ×4; neighbours 8 Rh at 2.90 Å, 6 Ho at 3.35 Å
Rh ×8; neighbours 4 Lu at 2.90 Å, 4 Ho at 2.90 Å, 6 Rh at 3.35 Å
Volume 75.0 Å³ per formula unit, formation energy −362 kJ/mol

### HoLuRu2
Space group Fm-3m (No. 225), 16 atoms in the conventional cell
Cell: a = 6.657 Å
Ho ×4; neighbours 8 Ru at 2.88 Å, 6 Lu at 3.33 Å, 12 Ho at 4.71 Å
Lu ×4; neighbours 8 Ru at 2.88 Å, 6 Ho at 3.33 Å
Ru ×8; neighbours 4 Lu at 2.88 Å, 4 Ho at 2.88 Å, 6 Ru at 3.33 Å
Volume 73.8 Å³ per formula unit, formation energy −144 kJ/mol

### HoLuTl2
Space group Fm-3m (No. 225), 16 atoms in the conventional cell
Cell: a = 7.422 Å
Ho ×4; neighbours 8 Tl at 3.21 Å, 6 Lu at 3.71 Å
Lu ×4; neighbours 8 Tl at 3.21 Å, 6 Ho at 3.71 Å
Tl ×8; neighbours 4 Lu at 3.21 Å, 4 Ho at 3.21 Å
Volume 102.2 Å³ per formula unit, formation energy −183 kJ/mol

### Mg149Ho
Space group P-6m2 (No. 187), 150 atoms in the conventional cell
Cell: a = 15.910 Å, c = 15.572 Å
Ho ×1; neighbours 12 Mg at 3.22 Å
Mg ×3; neighbours 12 Mg at 3.16–3.19 Å
Mg ×3; neighbours 12 Mg at 3.16–3.21 Å
Mg ×6; neighbours 11 Mg at 3.14–3.29 Å, 1 Ho at 3.22 Å
Mg ×6; neighbours 12 Mg at 3.14–3.18 Å
Mg ×3; neighbours 12 Mg at 3.15–3.20 Å
Mg ×3; neighbours 12 Mg at 3.15–3.19 Å
Mg ×6; neighbours 12 Mg at 3.15–3.22 Å
Mg ×2; neighbours 12 Mg at 3.18 Å
Mg ×12; neighbours 12 Mg at 3.17–3.20 Å
Mg ×6; neighbours 12 Mg at 3.16–3.19 Å
Mg ×6; neighbours 12 Mg at 3.16–3.19 Å
Mg ×12; neighbours 12 Mg at 3.16–3.21 Å
Mg ×6; neighbours 11 Mg at 3.15–3.23 Å, 1 Ho at 3.22 Å
Mg ×6; neighbours 12 Mg at 3.18–3.22 Å
Mg ×6; neighbours 12 Mg at 3.18 Å
Mg ×12; neighbours 12 Mg at 3.15–3.19 Å
Mg ×12; neighbours 12 Mg at 3.17–3.19 Å
Mg ×6; neighbours 12 Mg at 3.17 Å
Mg ×6; neighbours 12 Mg at 3.17–3.19 Å
Mg ×2; neighbours 12 Mg at 3.17–3.19 Å
Mg ×3; neighbours 12 Mg at 3.18 Å
Mg ×3; neighbours 12 Mg at 3.17–3.19 Å
Mg ×6; neighbours 12 Mg at 3.17 Å
Mg ×1; neighbours 12 Mg at 3.18 Å
Mg ×6; neighbours 12 Mg at 3.17 Å
Mg ×3; neighbours 12 Mg at 3.17 Å
Mg ×3; neighbours 12 Mg at 3.17–3.19 Å
Volume 3413.5 Å³ per formula unit, formation energy −5 kJ/mol

### MgHo2
Space group Cmcm (No. 63), 12 atoms in the conventional cell
Cell: a = 3.638 Å, b = 16.860 Å, c = 5.417 Å
Ho ×4; neighbours 6 Mg at 3.25–3.29 Å, 8 Ho at 3.54–4.12 Å
Ho ×4; neighbours 2 Mg at 3.25 Å, 10 Ho at 3.35–3.64 Å
Mg ×4; neighbours 8 Ho at 3.25–3.29 Å
Volume 83.1 Å³ per formula unit, formation energy −19 kJ/mol